## Lowest-energy products of mixtures of solids, 0 K (calculated, from a machine-learned potential)

TmN + CrN: no products of lower energy found
Ho2Se3 + La2Se3: no products of lower energy found
3 GeS2 + 2 Pr2S3 = Pr4Ge3S12   −0.50 ± 0.4 eV
8 NdBr3 + 3 Dy = 3 DyBr2 + 2 Nd4Br9   −1.51 ± 0.7 eV

---

Ce2S3 + Zn: no products of lower energy found
3 SbCl5 + 5 Dy ⟶ 3 Sb + 5 DyCl3   -3657 ± 40 kJ/mol
Dy2S3 + 2 Eu ⟶ Dy + DyS + 2 EuS   -242 ± 20 kJ/mol
PtS2 + MoS2: no products of lower energy found
SiS2 + GeS2: no products of lower energy found
HfBr4 + ZrBr4: no products of lower energy found
7 Dy2Te3 + 3 As2Te3 ⟶ 8 DyTe3 + 6 DyAsTe   -194 ± 120 kJ/mol
HgSe + PtSe2: no products of lower energy found

---

GeBr4 + SmBr3: no products of lower energy found
Tb2S3 + TcS2: no products of lower energy found
RuS2 + Re: no products of lower energy found
Sm2S3 + Co: no products of lower energy found
Dy2S3 + Zn: no products of lower energy found
Hg2Cl2 + SbCl3: no products of lower energy found

---

3 ThS2 + 4 Ho -> Th + 4 HoS + 2 ThS
Formation energies (kcal/mol): ThS2 −159.5; Ho 0.0; Th 0.0; HoS −104.8; ThS −93.8.
ΔE = 1×(0.0) + 4×(−104.8) + 2×(−93.8) − 3×(−159.5) − 4×(0.0) ≈ −128 ± 30 kcal/mol

ZnBr2 + Cu: no products of lower energy found

3 WCl4 + 4 Ga -> 3 W + 4 GaCl3
Formation energies (kcal/mol): WCl4 −112; Ga 0; W 0; GaCl3 −125.
ΔE = 3×(0) + 4×(−125) − 3×(−112) − 4×(0) = −164 ± 9 kcal/mol